Relaxed crystal structures (calculated, machine-learned potential, ±3 kJ/mol per atom)

Hg3Te2IBr
Space group C2/m (No. 12), 56 atoms in the conventional cell
Cell: a = 18.334 Å, b = 9.309 Å, c = 10.517 Å, β = 90.07 °
Hg ×8 at 0.6252 0.2197 0.2019; neighbours 2 Te at 2.69 Å, 1 Br at 2.90 Å, 1 I at 3.19 Å
Hg ×4 at 0.5000 0.2194 0.5000; neighbours 2 Te at 2.68 Å, 2 Br at 3.16 Å, 2 I at 3.42 Å
Hg ×4 at 0.7500 0.7500 0.5000; neighbours 2 Te at 2.69 Å, 2 Br at 3.19 Å, 2 I at 3.36 Å
Hg ×4 at 0.5259 0.5000 0.7662; neighbours 2 Te at 2.68 Å, 4 I at 3.29–3.63 Å
Hg ×4 at 0.7784 0.5000 0.2098; neighbours 2 Te at 2.68 Å, 1 Br at 2.90 Å, 1 I at 3.41 Å
Te ×8 at 0.7697 0.7836 0.2486; neighbours 3 Hg at 2.68–2.69 Å
Te ×8 at 0.5196 0.2131 0.7527; neighbours 3 Hg at 2.68–2.70 Å
I ×4 at 0.6248 0.5000 0.0270; neighbours 5 Hg at 3.19–3.52 Å
I ×4 at 0.8812 0.0000 0.5308; neighbours 6 Hg at 3.36–3.63 Å
Br ×4 at 0.6228 0.0000 0.0059; neighbours 3 Hg at 2.90 Å
Br ×4 at 0.8688 0.5000 0.5174; neighbours 4 Hg at 3.16–3.19 Å
Volume 224.4 Å³ per formula unit, formation energy -240 kJ/mol

K2HgInBr6
Space group Fm-3m (No. 225), 40 atoms in the conventional cell
Cell: a = 11.018 Å
K ×8 at 0.7500 0.7500 0.2500; neighbours 12 Br at 3.90 Å
In ×4 at 0.0000 0.0000 0.5000; neighbours 6 Br at 2.68 Å
Hg ×4 at 0.0000 0.0000 0.0000; neighbours 6 Br at 2.82 Å
Br ×24 at 0.7437 0.0000 0.0000; neighbours 1 In at 2.68 Å, 1 Hg at 2.82 Å, 4 K at 3.90 Å
Volume 334.4 Å³ per formula unit, formation energy -1131 kJ/mol

Rb2HgInBr6
Space group Fm-3m (No. 225), 40 atoms in the conventional cell
Cell: a = 11.037 Å
Rb ×8 at 0.7500 0.7500 0.7500; neighbours 12 Br at 3.90 Å
In ×4 at 0.5000 0.5000 0.0000; neighbours 6 Br at 2.69 Å
Hg ×4 at 0.0000 0.0000 0.5000; neighbours 6 Br at 2.83 Å
Br ×24 at 0.7434 0.0000 0.5000; neighbours 1 In at 2.69 Å, 1 Hg at 2.83 Å, 4 Rb at 3.90 Å
Volume 336.1 Å³ per formula unit, formation energy -1186 kJ/mol